# Crystal structures of LiCu3O3 (computed, from a machine-learned potential, ±1.1 kcal/mol)

A) P4/nmm, 68.1 Å³ per formula unit, energy above the lowest 0.0 kcal/mol
   Li: 5 O at 2.00–2.11 Å
   Cu: 2 to 4 O at 1.86–1.97 Å
   O: 3 to 4 Cu at 1.86–1.97 Å, 1 to 2 Li at 2.00–2.11 Å
B) P4mm, 68.1 Å³ per formula unit, energy above the lowest 17.6 kcal/mol
   Li: 5 O at 2.00–2.23 Å
   Cu: 2 to 5 O at 1.78–2.24 Å
   O: 2 to 5 Cu at 1.78–2.24 Å, 0 to 4 Li at 2.00–2.23 Å
C) I4/mmm, 68.1 Å³ per formula unit, energy above the lowest 0.0 kcal/mol
   Li: 5 O at 2.00–2.17 Å
   Cu: 2 to 5 O at 1.86–2.45 Å
   O: 3 to 6 Cu at 1.86–2.45 Å, 0 to 2 Li at 2.00–2.17 Å
D) Pm-3m, 64.2 Å³ per formula unit, energy above the lowest 10.9 kcal/mol
   Li: 6 O at 2.00 Å
   Cu: 4 O at 2.00 Å
   O: 4 Cu at 2.00 Å, 2 Li at 2.00 Å